Relaxed crystal structures (calculated, from a machine-learned potential, ±0.05 eV/atom)

AgGaSeS
Space group I2_12_12_1 (No. 24), 16 atoms in the conventional cell
Cell: a = 5.743 Å, b = 5.939 Å, c = 10.613 Å
Ga ×4 at 0.5000 0.7500 0.8776; neighbours 2 S at 2.29 Å, 2 Se at 2.39 Å
Ag ×4 at 0.0000 0.2500 0.8907; neighbours 2 S at 2.54 Å, 2 Se at 2.63 Å
Se ×4 at 0.2741 0.0000 0.7500; neighbours 2 Ga at 2.39 Å, 2 Ag at 2.63 Å
S ×4 at 0.7500 0.9551 0.0000; neighbours 2 Ga at 2.29 Å, 2 Ag at 2.54 Å
Volume 90.5 Å³ per formula unit, formation energy -0.612 eV/atom

AgGaSeS
Space group Cc (No. 9), 16 atoms in the conventional cell
Cell: a = 8.267 Å, b = 8.281 Å, c = 6.667 Å, β = 127.46 °
Ga ×4 at 0.3705 0.8791 0.4992; neighbours 2 S at 2.28 Å, 2 Se at 2.39 Å
Ag ×4 at 0.3843 0.3595 0.5009; neighbours 2 S at 2.52–2.54 Å, 2 Se at 2.63–2.65 Å
Se ×4 at 0.7346 0.1370 0.2538; neighbours 2 Ga at 2.39 Å, 2 Ag at 2.63–2.65 Å
S ×4 at 0.2656 0.1021 0.2460; neighbours 2 Ga at 2.28 Å, 2 Ag at 2.52–2.54 Å
Volume 90.6 Å³ per formula unit, formation energy -0.613 eV/atom

AgZn3GaS5
Space group P1 (No. 1), 20 atoms in the conventional cell
Cell: a = 6.326 Å, b = 6.664 Å, c = 10.189 Å, α = 70.94 °, β = 89.97 °, γ = 89.95 °
Zn ×1 at 0.4913 0.8791 0.5955; neighbours 4 S at 2.30–2.36 Å
Zn ×1 at 0.5027 0.4609 0.4058; neighbours 4 S at 2.33–2.35 Å
Zn ×1 at 0.5058 0.0611 0.1997; neighbours 4 S at 2.33–2.39 Å
Zn ×1 at 0.0002 0.3240 0.0049; neighbours 4 S at 2.31–2.38 Å
Zn ×1 at 0.0012 0.9441 0.7968; neighbours 4 S at 2.30–2.37 Å
Zn ×1 at 0.9966 0.1326 0.4010; neighbours 4 S at 2.29–2.40 Å
Ga ×1 at 0.5004 0.2635 0.8005; neighbours 4 S at 2.26–2.28 Å
Ga ×1 at 0.9991 0.7279 0.1984; neighbours 4 S at 2.26–2.32 Å
Ag ×1 at 0.4938 0.6698 0.9997; neighbours 4 S at 2.51–2.54 Å
Ag ×1 at 0.9958 0.5362 0.5983; neighbours 4 S at 2.52–2.54 Å
S ×1 at 0.0964 0.6653 0.0007; neighbours 1 Ga at 2.27 Å, 2 Zn at 2.34–2.37 Å, 1 Ag at 2.51 Å
S ×1 at 0.1409 0.2582 0.8135; neighbours 1 Ga at 2.28 Å, 2 Zn at 2.31–2.33 Å, 1 Ag at 2.54 Å
S ×1 at 0.1282 0.8919 0.5993; neighbours 3 Zn at 2.29 Å, 1 Ag at 2.52 Å
S ×1 at 0.1323 0.4678 0.3822; neighbours 1 Ga at 2.26 Å, 2 Zn at 2.34 Å, 1 Ag at 2.54 Å
S ×1 at 0.1286 0.0509 0.2030; neighbours 1 Ga at 2.32 Å, 3 Zn at 2.38–2.40 Å
S ×1 at 0.6401 0.7290 0.2153; neighbours 1 Ga at 2.28 Å, 2 Zn at 2.33 Å, 1 Ag at 2.53 Å
S ×1 at 0.6303 0.3122 0.9968; neighbours 1 Ga at 2.28 Å, 2 Zn at 2.33 Å, 1 Ag at 2.54 Å
S ×1 at 0.6311 0.9548 0.7864; neighbours 1 Ga at 2.26 Å, 2 Zn at 2.34 Å, 1 Ag at 2.53 Å
S ×1 at 0.5985 0.5342 0.6072; neighbours 1 Ga at 2.28 Å, 2 Zn at 2.34–2.36 Å, 1 Ag at 2.52 Å
S ×1 at 0.6268 0.1364 0.3951; neighbours 4 Zn at 2.34–2.36 Å
Volume 203.0 Å³ per formula unit, formation energy -0.882 eV/atom

Sc2AgGa
Space group Fm-3m (No. 225), 16 atoms in the conventional cell
Cell: a = 6.749 Å
Sc ×8 at 0.7500 0.7500 0.2500; neighbours 4 Ga at 2.92 Å, 4 Ag at 2.92 Å, 6 Sc at 3.37 Å
Ga ×4 at 0.0000 0.0000 0.0000; neighbours 8 Sc at 2.92 Å
Ag ×4 at 0.5000 0.5000 0.5000; neighbours 8 Sc at 2.92 Å
Volume 76.9 Å³ per formula unit, formation energy -0.476 eV/atom


Relaxed crystal structure (±0.03 eV per atom)

### AgGaSe2
Space group P-4m2 (No. 115), 4 atoms in the conventional cell
Cell: a = 3.917 Å, c = 6.313 Å
Ga ×1; neighbours 4 Se at 2.42 Å
Ag ×1; neighbours 4 Se at 2.62 Å
Se ×2; neighbours 2 Ga at 2.42 Å, 2 Ag at 2.62 Å
Volume 96.9 Å³ per formula unit, formation energy -2.14 eV per formula unit